# Crystal structures (computed, machine-learned potential, ±5 kJ/mol per atom)

### Ca7CrN6
Space group Pbcn (No. 60), 56 atoms in the conventional cell
Cell: a = 10.844 Å, b = 6.197 Å, c = 13.023 Å
Ca ×8 at 0.0381 0.2309 0.4763; neighbours 5 N at 2.38–2.96 Å
Ca ×8 at 0.2310 0.3537 0.1268; neighbours 5 N at 2.38–2.83 Å
Ca ×8 at 0.2963 0.1085 0.3822; neighbours 5 N at 2.33–2.76 Å
Ca ×4 at 0.0000 0.9427 0.2500; neighbours 4 N at 2.47–2.56 Å
Cr ×4 at 0.0000 0.4349 0.2500; neighbours 4 N at 1.85–1.88 Å
N ×8 at 0.1311 0.2561 0.2922; neighbours 1 Cr at 1.88 Å, 5 Ca at 2.33–2.61 Å
N ×8 at 0.1662 0.0924 0.0047; neighbours 6 Ca at 2.38–2.48 Å
N ×8 at 0.4505 0.1094 0.1422; neighbours 1 Cr at 1.85 Å, 6 Ca at 2.38–2.96 Å
Volume 218.8 Å³ per formula unit, formation energy -1165 kJ/mol

### Ca2CrN2
Space group C2/m (No. 12), 20 atoms in the conventional cell
Cell: a = 10.899 Å, b = 4.999 Å, c = 6.544 Å, β = 119.19 °
Ca ×4 at 0.8212 0.5000 0.3818; neighbours 5 N at 2.48–2.60 Å
Ca ×4 at 0.9682 0.0000 0.2274; neighbours 4 N at 2.36–2.58 Å
Cr ×4 at 0.6320 0.0000 0.1316; neighbours 3 N at 1.78–1.93 Å, 1 Cr at 2.53 Å
N ×4 at 0.8069 0.0000 0.3706; neighbours 1 Cr at 1.78 Å, 5 Ca at 2.36–2.60 Å
N ×4 at 0.5122 0.0000 0.7954; neighbours 2 Cr at 1.85–1.93 Å, 4 Ca at 2.48–2.59 Å
Volume 77.8 Å³ per formula unit, formation energy -376 kJ/mol